# Relaxed crystal structure (calculated, machine-learned potential, ±0.03 eV/atom)

### LiTe3
Space group P-3c1 (No. 165), 48 atoms in the conventional cell
Cell: a = 8.645 Å, c = 21.199 Å
Li ×4 at 0.3333 0.6667 0.9193
Li ×4 at 0.3333 0.6667 0.1643
Li ×2 at 0.0000 0.0000 0.2500
Li ×2 at 0.0000 0.0000 0.0000
Te ×12 at 0.1779 0.3361 0.5828
Te ×12 at 0.8534 0.6691 0.6660
Te ×6 at 0.5222 0.5222 0.2500
Te ×6 at 0.0000 0.5000 0.0000
Volume 114.3 Å³ per formula unit, formation energy -0.444 eV/atom

# Relaxed crystal structure (±0.7 kcal/mol per atom)

Li7Ti16O32
Space group P1 (No. 1), 55 atoms in the conventional cell
Cell: a = 5.006 Å, b = 11.276 Å, c = 11.279 Å, α = 62.73 °, β = 89.70 °, γ = 89.79 °
Li ×1; neighbours 4 O at 1.85–2.05 Å
Li ×1; neighbours 4 O at 1.84–2.05 Å
Li ×1; neighbours 4 O at 1.85–2.05 Å
Li ×1; neighbours 4 O at 1.83–2.09 Å
Li ×1; neighbours 4 O at 1.83–2.05 Å
Li ×1; neighbours 4 O at 1.83–2.07 Å
Li ×1; neighbours 4 O at 1.84–2.06 Å
Ti ×1; neighbours 6 O at 1.88–2.07 Å
Ti ×1; neighbours 6 O at 1.86–2.11 Å
Ti ×1; neighbours 6 O at 1.94–2.09 Å, 1 Ti at 2.78 Å
Ti ×1; neighbours 6 O at 1.91–2.09 Å, 1 Ti at 2.78 Å
Ti ×1; neighbours 6 O at 1.95–2.06 Å, 1 Ti at 2.86 Å
Ti ×1; neighbours 6 O at 1.94–2.05 Å, 1 Ti at 2.89 Å
Ti ×1; neighbours 6 O at 1.90–2.11 Å, 1 Ti at 2.89 Å
Ti ×1; neighbours 6 O at 1.90–2.02 Å, 1 Ti at 2.86 Å
Ti ×1; neighbours 6 O at 1.99–2.04 Å, 1 Ti at 2.84 Å
Ti ×1; neighbours 6 O at 1.95–2.11 Å
Ti ×1; neighbours 6 O at 1.92–2.09 Å
Ti ×1; neighbours 6 O at 1.97–2.05 Å, 1 Ti at 2.84 Å
Ti ×1; neighbours 6 O at 1.97–2.06 Å, 1 Ti at 2.80 Å
Ti ×1; neighbours 6 O at 1.88–2.09 Å
Ti ×1; neighbours 6 O at 1.88–2.10 Å
Ti ×1; neighbours 6 O at 1.93–2.06 Å, 1 Ti at 2.80 Å
O ×1; neighbours 1 Li at 1.85 Å, 3 Ti at 1.97–2.03 Å
O ×1; neighbours 1 Li at 1.96 Å, 3 Ti at 1.96–2.00 Å
O ×1; neighbours 3 Ti at 1.91–2.09 Å, 1 Li at 1.99 Å
O ×1; neighbours 1 Li at 1.84 Å, 3 Ti at 1.95–2.07 Å
O ×1; neighbours 3 Ti at 1.93–2.02 Å
O ×1; neighbours 3 Ti at 1.90–1.98 Å
O ×1; neighbours 3 Ti at 1.90–2.10 Å, 1 Li at 2.05 Å
O ×1; neighbours 3 Ti at 1.93–2.03 Å
O ×1; neighbours 3 Ti at 1.86–2.03 Å
O ×1; neighbours 3 Ti at 1.92–2.03 Å
O ×1; neighbours 3 Ti at 1.88–2.00 Å
O ×1; neighbours 3 Ti at 1.91–2.02 Å
O ×1; neighbours 1 Li at 1.84 Å, 3 Ti at 1.96–2.06 Å
O ×1; neighbours 1 Li at 1.83 Å, 3 Ti at 1.96–2.03 Å
O ×1; neighbours 1 Li at 1.83 Å, 3 Ti at 1.95–2.04 Å
O ×1; neighbours 1 Li at 1.83 Å, 3 Ti at 1.94–2.05 Å
O ×1; neighbours 2 Li at 1.96 Å, 3 Ti at 2.04–2.09 Å
O ×1; neighbours 2 Li at 1.96 Å, 3 Ti at 2.02–2.11 Å
O ×1; neighbours 2 Li at 1.95–1.98 Å, 3 Ti at 2.01–2.09 Å
O ×1; neighbours 2 Li at 1.94–1.95 Å, 3 Ti at 2.02–2.11 Å
O ×1; neighbours 3 Ti at 1.96–2.03 Å, 1 Li at 2.09 Å
O ×1; neighbours 3 Ti at 1.93–2.04 Å, 1 Li at 2.07 Å
O ×1; neighbours 3 Ti at 1.93–2.04 Å, 1 Li at 2.05 Å
O ×1; neighbours 3 Ti at 1.93–2.06 Å, 1 Li at 2.06 Å
O ×1; neighbours 3 Ti at 1.92–2.00 Å
O ×1; neighbours 3 Ti at 1.95–2.08 Å, 1 Li at 2.05 Å
O ×1; neighbours 3 Ti at 1.94 Å
O ×1; neighbours 3 Ti at 1.98–2.06 Å, 1 Li at 2.05 Å
O ×1; neighbours 3 Ti at 2.01–2.07 Å, 2 Li at 2.03 Å
O ×1; neighbours 1 Li at 1.85 Å, 3 Ti at 1.99–2.04 Å
O ×1; neighbours 3 Ti at 1.88–2.09 Å, 1 Li at 1.94 Å
O ×1; neighbours 3 Ti at 1.88–2.11 Å, 1 Li at 1.95 Å
Volume 565.9 Å³ per formula unit, formation energy −3904 kcal/mol